Relaxed crystal structures (computed, ±0.03 eV per atom)

### NaV24O58
Space group P1 (No. 1), 83 atoms in the conventional cell
Cell: a = 7.212 Å, b = 10.724 Å, c = 14.075 Å, α = 97.60 °, β = 97.42 °, γ = 109.64 °
Na: neighbours 6 O at 2.18–2.48 Å
V: neighbours 5 to 6 O at 1.56–2.73 Å
O: neighbours 1 to 4 V at 1.56–2.73 Å, 0 to 1 Na at 2.18–2.48 Å
Volume 998.6 Å³ per formula unit, formation energy -196.19 eV per formula unit

---

### Na3V24O58
Space group P1 (No. 1), 85 atoms in the conventional cell
Cell: a = 7.218 Å, b = 10.097 Å, c = 14.162 Å, α = 100.86 °, β = 97.24 °, γ = 90.01 °
Na: neighbours 6 to 7 O at 2.17–2.61 Å
V: neighbours 6 O at 1.57–2.70 Å
O: neighbours 1 to 4 V at 1.57–2.70 Å, 0 to 2 Na at 2.17–2.61 Å
Volume 1005.2 Å³ per formula unit, formation energy -203.79 eV per formula unit

---

### Na5V12O32
Space group Cm (No. 8), 98 atoms in the conventional cell
Cell: a = 14.632 Å, b = 7.192 Å, c = 12.095 Å, β = 107.83 °
Na ×2; neighbours 6 O at 2.38–2.41 Å
Na ×2; neighbours 6 O at 2.38–2.41 Å
Na ×4; neighbours 6 O at 2.38–2.43 Å
Na ×2; neighbours 7 O at 2.22–2.99 Å
V ×2; neighbours 6 O at 1.60–2.21 Å
V ×2; neighbours 6 O at 1.60–2.22 Å
V ×4; neighbours 5 O at 1.62–1.98 Å
V ×2; neighbours 6 O at 1.63–2.31 Å
V ×2; neighbours 6 O at 1.62–2.33 Å
V ×4; neighbours 6 O at 1.62–2.34 Å
V ×2; neighbours 5 O at 1.62–1.98 Å
V ×2; neighbours 5 O at 1.62–1.98 Å
V ×4; neighbours 6 O at 1.61–2.20 Å
O ×4; neighbours 3 V at 1.87–2.12 Å
O ×2; neighbours 2 V at 1.73–1.95 Å, 1 Na at 2.22 Å
O ×2; neighbours 2 V at 1.72–1.92 Å
O ×2; neighbours 3 V at 1.89–1.98 Å
O ×2; neighbours 3 V at 1.89–1.98 Å
O ×2; neighbours 1 V at 1.60 Å, 1 Na at 2.38 Å
O ×2; neighbours 1 V at 1.60 Å, 1 Na at 2.41 Å
O ×4; neighbours 2 V at 1.71–1.98 Å, 1 Na at 2.38 Å
O ×4; neighbours 1 V at 1.62 Å, 2 Na at 2.40 Å
O ×4; neighbours 4 V at 1.87–2.34 Å
O ×4; neighbours 1 V at 1.62 Å, 2 Na at 2.38 Å
O ×2; neighbours 1 V at 1.63 Å, 3 Na at 2.35–2.43 Å
O ×2; neighbours 1 V at 1.62 Å, 2 Na at 2.39 Å
O ×2; neighbours 4 V at 1.88–2.31 Å
O ×2; neighbours 4 V at 1.89–2.33 Å
O ×2; neighbours 1 V at 1.62 Å, 2 Na at 2.41 Å
O ×2; neighbours 1 V at 1.62 Å, 2 Na at 2.39 Å
O ×2; neighbours 2 V at 1.71–2.01 Å, 1 Na at 2.39 Å
O ×2; neighbours 2 V at 1.72–1.97 Å, 1 Na at 2.40 Å
O ×4; neighbours 1 V at 1.61 Å, 2 Na at 2.41–2.99 Å
O ×4; neighbours 3 V at 1.89–1.98 Å
O ×4; neighbours 2 V at 1.73–1.96 Å, 1 Na at 2.23 Å
O ×2; neighbours 3 V at 1.86–2.10 Å
O ×2; neighbours 3 V at 1.87–2.15 Å, 1 Na at 2.83 Å
Volume 605.8 Å³ per formula unit, formation energy -117.60 eV per formula unit

---

### NaV5O8
Space group P4_332 (No. 212), 56 atoms in the conventional cell
Cell: a = 8.445 Å
Na ×4; neighbours 6 O at 2.26 Å
V ×8; neighbours 4 O at 1.90–1.94 Å
V ×12; neighbours 6 O at 2.00–2.04 Å
O ×24; neighbours 3 V at 1.90–2.02 Å, 1 Na at 2.26 Å
O ×8; neighbours 4 V at 1.94–2.04 Å
Volume 150.6 Å³ per formula unit, formation energy -33.98 eV per formula unit
Same arrangement of atoms: LiFe5O8, LiCo5O8, LiAl5O8, LiGa5O8

---

### Na7V2O6
Space group C2/c (No. 15), 60 atoms in the conventional cell
Cell: a = 14.848 Å, b = 5.727 Å, c = 10.493 Å, β = 104.27 °
Na ×8; neighbours 4 O at 2.28–2.39 Å
Na ×8; neighbours 4 O at 2.29–2.34 Å
Na ×8; neighbours 5 O at 2.40–2.67 Å
Na ×4; neighbours 4 O at 2.36–2.43 Å
V ×8; neighbours 3 O at 1.78–1.85 Å
O ×8; neighbours 1 V at 1.78 Å, 5 Na at 2.34–2.56 Å
O ×8; neighbours 1 V at 1.85 Å, 5 Na at 2.28–2.47 Å
O ×8; neighbours 1 V at 1.81 Å, 5 Na at 2.28–2.67 Å
Volume 216.2 Å³ per formula unit, formation energy -26.88 eV per formula unit

---

### Na2V6O13
Space group C2/m (No. 12), 42 atoms in the conventional cell
Cell: a = 11.903 Å, b = 3.726 Å, c = 10.348 Å, β = 99.13 °
Na ×4; neighbours 9 O at 2.42–3.00 Å
V ×4; neighbours 6 O at 1.66–2.43 Å
V ×4; neighbours 6 O at 1.86–2.02 Å, 1 V at 2.84 Å
V ×4; neighbours 6 O at 1.64–2.33 Å
O ×4; neighbours 2 V at 1.66–2.02 Å, 2 Na at 2.63 Å
O ×4; neighbours 3 V at 1.86–1.95 Å
O ×4; neighbours 3 V at 1.89–1.98 Å, 1 Na at 2.98 Å
O ×4; neighbours 2 V at 1.64–2.43 Å, 2 Na at 2.42 Å
O ×4; neighbours 3 V at 1.93–2.00 Å, 2 Na at 2.65–3.00 Å
O ×4; neighbours 4 V at 1.93–2.33 Å
O ×2; neighbours 2 V at 1.86 Å, 4 Na at 2.62 Å
Volume 226.5 Å³ per formula unit, formation energy -51.69 eV per formula unit